## Relaxed crystal structure (calculated, ±0.03 eV/atom)

### Mg14NiHfO16
Space group Pmmm (No. 47), 32 atoms in the conventional cell
Cell: a = 4.204 Å, b = 8.451 Å, c = 8.616 Å
Hf ×1; neighbours 6 O at 2.03–2.19 Å
Mg ×1; neighbours 6 O at 2.02–2.16 Å
Mg ×1; neighbours 6 O at 2.04–2.14 Å
Mg ×2; neighbours 6 O at 2.01–2.30 Å
Mg ×2; neighbours 6 O at 2.10–2.17 Å
Mg ×2; neighbours 6 O at 2.10–2.16 Å
Mg ×2; neighbours 6 O at 2.05–2.17 Å
Mg ×4; neighbours 6 O at 2.07–2.24 Å
Ni ×1; neighbours 6 O at 2.10–2.28 Å
O ×2; neighbours 5 Mg at 2.02–2.10 Å, 1 Ni at 2.21 Å
O ×2; neighbours 5 Mg at 2.04–2.24 Å, 1 Hf at 2.19 Å
O ×4; neighbours 6 Mg at 2.10–2.16 Å
O ×1; neighbours 4 Mg at 2.01–2.10 Å, 2 Ni at 2.10 Å
O ×1; neighbours 2 Hf at 2.10 Å, 4 Mg at 2.17–2.30 Å
O ×1; neighbours 6 Mg at 2.10–2.13 Å
O ×1; neighbours 6 Mg at 2.05–2.17 Å
O ×2; neighbours 1 Hf at 2.03 Å, 4 Mg at 2.12–2.15 Å, 1 Ni at 2.28 Å
O ×2; neighbours 6 Mg at 2.09–2.16 Å
Volume 306.1 Å³ per formula unit, formation energy -2.906 eV/atom